# Crystal structures (calculated, from a machine-learned potential, ±3 kJ/mol per atom)

Ag6P6O19
Space group R-3 (No. 148), 93 atoms in the conventional cell
Cell: a = 14.837 Å, c = 6.467 Å
Ag ×18 at 0.7942 0.7328 0.5812; neighbours 6 O at 2.31–2.71 Å
P ×18 at 0.5368 0.7062 0.7316; neighbours 4 O at 1.49–1.61 Å
O ×18 at 0.7962 0.8086 0.2683; neighbours 1 P at 1.49 Å, 3 Ag at 2.31–2.71 Å
O ×18 at 0.8281 0.4522 0.4267; neighbours 2 P at 1.59 Å
O ×18 at 0.6387 0.7571 0.6232; neighbours 1 P at 1.49 Å, 3 Ag at 2.48–2.68 Å
O ×3 at 0.0000 0.0000 0.5000
Volume 411.0 Å³ per formula unit, formation energy -5013 kJ/mol

AgPO3
Space group P2_1/c (No. 14), 20 atoms in the conventional cell
Cell: a = 5.994 Å, b = 4.223 Å, c = 11.188 Å, β = 111.84 °
Ag ×4 at 0.1879 0.8299 0.9099; neighbours 4 O at 2.27–2.63 Å
P ×4 at 0.6480 0.6311 0.8297; neighbours 4 O at 1.48–1.60 Å
O ×4 at 0.6370 0.7763 0.9482; neighbours 1 P at 1.48 Å, 2 Ag at 2.27–2.57 Å
O ×4 at 0.8732 0.4853 0.8283; neighbours 1 P at 1.49 Å, 2 Ag at 2.29–2.63 Å
O ×4 at 0.4348 0.3781 0.7868; neighbours 2 P at 1.60 Å
Volume 65.7 Å³ per formula unit, formation energy -872 kJ/mol

AgPO3
Space group P2_1/c (No. 14), 40 atoms in the conventional cell
Cell: a = 7.295 Å, b = 6.021 Å, c = 13.482 Å, β = 118.81 °
Ag ×4 at 0.2371 0.4005 0.4684; neighbours 5 O at 2.36–2.73 Å
Ag ×4 at 0.9848 0.8310 0.3742; neighbours 5 O at 2.43–2.52 Å
P ×4 at 0.5679 0.1124 0.3889; neighbours 4 O at 1.48–1.61 Å
P ×4 at 0.7580 0.3117 0.2710; neighbours 4 O at 1.49–1.60 Å
O ×4 at 0.7590 0.9737 0.4548; neighbours 1 P at 1.50 Å, 3 Ag at 2.46–2.52 Å
O ×4 at 0.5290 0.3016 0.4463; neighbours 1 P at 1.48 Å, 2 Ag at 2.36 Å
O ×4 at 0.3628 0.9631 0.3380; neighbours 2 P at 1.59 Å
O ×4 at 0.8693 0.4524 0.3746; neighbours 1 P at 1.49 Å, 3 Ag at 2.37–2.73 Å
O ×4 at 0.8819 0.3522 0.7453; neighbours 1 P at 1.49 Å, 2 Ag at 2.44–2.50 Å
O ×4 at 0.5649 0.3083 0.7744; neighbours 2 P at 1.60 Å
Volume 64.9 Å³ per formula unit, formation energy -880 kJ/mol

AgTaP4O13
Space group P2_12_12_1 (No. 19), 76 atoms in the conventional cell
Cell: a = 7.051 Å, b = 8.260 Å, c = 17.287 Å
Ta ×4 at 0.7260 0.7802 0.7149; neighbours 6 O at 1.91–1.99 Å
Ag ×4 at 0.7104 0.2088 0.4777; neighbours 6 O at 2.43–2.65 Å
P ×4 at 0.8996 0.1558 0.6718; neighbours 4 O at 1.46–1.58 Å
P ×4 at 0.6003 0.4033 0.6598; neighbours 4 O at 1.46–1.59 Å
P ×4 at 0.5617 0.8026 0.4251; neighbours 4 O at 1.46–1.59 Å
P ×4 at 0.4113 0.9005 0.5754; neighbours 4 O at 1.46–1.59 Å
O ×4 at 0.9290 0.1471 0.5881; neighbours 1 P at 1.46 Å, 2 Ag at 2.51–2.58 Å
O ×4 at 0.8202 0.0017 0.7102; neighbours 1 P at 1.54 Å, 1 Ta at 1.95 Å
O ×4 at 0.0772 0.1994 0.7194; neighbours 1 P at 1.54 Å, 1 Ta at 1.91 Å
O ×4 at 0.6106 0.4144 0.5758; neighbours 1 P at 1.46 Å, 1 Ag at 2.50 Å
O ×4 at 0.4179 0.3271 0.6934; neighbours 1 P at 1.55 Å, 1 Ta at 1.92 Å
O ×4 at 0.7602 0.2943 0.6989; neighbours 2 P at 1.58 Å
O ×4 at 0.6260 0.5629 0.7047; neighbours 1 P at 1.54 Å, 1 Ta at 1.94 Å
O ×4 at 0.9922 0.1545 0.1495; neighbours 1 P at 1.52 Å, 1 Ta at 1.98 Å
O ×4 at 0.3045 0.1493 0.0838; neighbours 2 P at 1.58 Å
O ×4 at 0.0070 0.2197 0.0121; neighbours 2 P at 1.59 Å
O ×4 at 0.0703 0.9283 0.0562; neighbours 1 P at 1.46 Å, 2 Ag at 2.45–2.65 Å
O ×4 at 0.1124 0.2405 0.8776; neighbours 1 P at 1.52 Å, 1 Ta at 1.99 Å
O ×4 at 0.8437 0.0440 0.9092; neighbours 1 P at 1.46 Å, 1 Ag at 2.43 Å
Volume 251.7 Å³ per formula unit, formation energy -4365 kJ/mol